## Crystal structure (computed, ±0.03 eV/atom)

### Na2TlCuF6
Space group P-1 (No. 2), 10 atoms in the conventional cell
Cell: a = 5.446 Å, b = 5.553 Å, c = 6.183 Å, α = 115.66 °, β = 90.32 °, γ = 117.75 °
Na ×2 at 0.7966 0.5944 0.3978; neighbours 6 F at 2.21–2.44 Å
Tl ×1 at 0.0000 0.0000 0.0000; neighbours 6 F at 2.28–2.40 Å
Cu ×1 at 0.5000 0.0000 0.5000; neighbours 6 F at 1.93–2.24 Å
F ×2 at 0.6095 0.8581 0.6984; neighbours 1 Cu at 1.94 Å, 2 Na at 2.25–2.39 Å, 1 Tl at 2.40 Å
F ×2 at 0.2381 0.0709 0.6928; neighbours 1 Cu at 1.93 Å, 2 Na at 2.24–2.44 Å, 1 Tl at 2.38 Å
F ×2 at 0.1394 0.5036 0.2750; neighbours 2 Na at 2.21–2.37 Å, 1 Cu at 2.24 Å, 1 Tl at 2.28 Å
Volume 144.0 Å³ per formula unit, formation energy -2.187 eV/atom